UBrO5 polymorphs (computed, from a machine-learned potential, ±5 kJ/mol)

A) P-1, 110.1 Å³ per formula unit, energy above the lowest 0.0 kJ/mol; a = 7.231 Å, b = 7.590 Å, c = 8.500 Å, α = 101.0 °, β = 93.0 °, γ = 104.8 °
   U: 7 O at 1.78–2.72 Å
   Br: 2 O at 1.63–1.66 Å
   O: 0 to 3 U at 1.78–2.72 Å, 0 to 1 Br at 1.63–1.66 Å
B) P2_1/c, 112.5 Å³ per formula unit, energy above the lowest 76.2 kJ/mol; a = 9.916 Å, b = 5.596 Å, c = 18.324 Å, β = 117.8 °
   U: 7 O at 1.81–2.74 Å
   Br: 2 O at 1.65–1.66 Å
   O: 1 to 2 U at 1.81–2.74 Å, 0 to 1 Br at 1.65–1.66 Å

* * *

UC2 polymorphs (±0.5 kcal/mol)

a) Pa-3, 39.5 Å³ per formula unit, energy above the lowest 28.5 kcal/mol
   U: 12 C at 2.37–3.17 Å, 12 U at 3.82 Å
   C: 1 C at 1.42 Å, 6 U at 2.37–3.17 Å
b) Fm-3m, 38.8 Å³ per formula unit, energy above the lowest 55.3 kcal/mol
   U: 8 C at 2.33 Å, 12 U at 3.80 Å
   C: 4 U at 2.33 Å
c) I4/mmm, 37.1 Å³ per formula unit, energy above the lowest 0.0 kcal/mol
   U: 10 C at 2.32–2.58 Å, 12 U at 3.52–3.90 Å
   C: 1 C at 1.36 Å, 5 U at 2.32–2.58 Å

* * *

UC2O7 polymorphs (±1.5 kcal/mol)

A) Cc, 147.0 Å³ per formula unit, energy above the lowest 7.1 kcal/mol
   U: 7 O at 1.86–2.81 Å
   C: 2 O at 1.15 Å
   O: 0 to 2 U at 1.86–2.81 Å, 0 to 1 C at 1.15 Å

B) P1, 138.2 Å³ per formula unit, energy above the lowest 0.0 kcal/mol
   U: 8 O at 1.80–2.89 Å
   C: 2 to 3 O at 1.16–1.28 Å
   O: 0 to 2 U at 1.80–2.89 Å, 0 to 1 C at 1.16–1.28 Å

* * *

UC2O9 polymorphs (±7 meV/atom)

a) P1, 181.4 Å³ per formula unit, relative energy 0 meV/atom; a = 6.061 Å, b = 10.708 Å, c = 11.283 Å, α = 90.0 °, β = 90.0 °, γ = 97.8 °
   U: 6 O at 1.76–2.60 Å
   C: 2 to 3 O at 1.15–1.28 Å
   O: 0 to 1 U at 1.76–2.60 Å, 0 to 1 C at 1.15–1.28 Å, 0 to 1 O at 1.21 Å
b) P2_1/c, 182.3 Å³ per formula unit, relative energy 253 meV/atom; a = 5.383 Å, b = 15.737 Å, c = 9.021 Å, β = 107.4 °
   U: 7 O at 1.77–3.25 Å
   C: 2 O at 1.15–1.26 Å, 0 to 1 C at 1.54 Å
   O: 0 to 1 U at 1.77–3.25 Å, 0 to 1 C at 1.15–1.26 Å, 0 to 1 O at 1.20 Å

* * *

UC2P2N2O8 polymorphs

A) R-3m, 212.2 Å³ per formula unit, relative energy 0 meV/atom
   U: 6 O at 2.07 Å
   P: 4 O at 1.45–1.57 Å
   C: 1 N at 1.16 Å, 1 C at 1.38 Å
   N: 1 C at 1.16 Å
   O: 1 P at 1.57 Å, 1 U at 2.07 Å
   O: 1 P at 1.45 Å
B) C2/m, 211.6 Å³ per formula unit, relative energy 0 meV/atom
   U: 6 O at 2.06 Å
   P: 4 O at 1.45–1.58 Å
   C: 1 N at 1.16 Å, 1 C at 1.38 Å
   N: 1 C at 1.16 Å
   O: 1 P at 1.57 Å, 1 U at 2.07 Å
   O: 1 P at 1.58 Å, 1 U at 2.06 Å
   O: 1 P at 1.45 Å

* * *

UCO5 polymorphs (±5 kJ/mol)

a) Imm2, 94.4 Å³ per formula unit, relative energy 0.2 kJ/mol
   U: 8 O at 1.76–2.55 Å
   C: 3 O at 1.27–1.29 Å
   O: 1 U at 1.76 Å
   O: 1 C at 1.29 Å, 2 U at 2.44 Å
   O: 1 C at 1.27 Å, 2 U at 2.44–2.55 Å
b) Pmmn, 94.4 Å³ per formula unit, relative energy 0.0 kJ/mol
   U: 8 O at 1.76–2.55 Å
   C: 3 O at 1.27–1.29 Å
   O: 1 C at 1.27 Å, 2 U at 2.44–2.55 Å
   O: 1 U at 1.76 Å
   O: 1 C at 1.29 Å, 2 U at 2.44 Å